Crystal structures of KGeBr3 (computed, ±0.8 kcal/mol)

A) P2_1/m, 159.5 Å³ per formula unit, energy above the lowest 0.0 kcal/mol
   K: 9 Br at 3.32–3.87 Å
   Ge: 3 Br at 2.48 Å
   Br: 1 Ge at 2.48 Å, 3 K at 3.35–3.46 Å
   Br: 1 Ge at 2.48 Å, 3 K at 3.32–3.87 Å

B) Cm, 174.6 Å³ per formula unit, energy above the lowest 5.1 kcal/mol
   K: 7 Br at 3.36–3.83 Å
   Ge: 3 Br at 2.51–2.54 Å
   Br: 1 Ge at 2.51 Å, 2 K at 3.47–3.59 Å
   Br: 1 Ge at 2.54 Å, 3 K at 3.36–3.83 Å